Polymorphs of GeSe2O6 (computed, from a machine-learned potential, ±6 kJ/mol)

A) P2_1/c, 123.3 Å³ per formula unit, relative energy 0.0 kJ/mol
   Ge: 6 O at 1.87–1.89 Å
   Se: 3 O at 1.70–1.71 Å
   O: 1 Se at 1.71 Å, 1 Ge at 1.88 Å
   O: 1 Se at 1.70 Å, 1 Ge at 1.87 Å
   O: 1 Se at 1.70 Å, 1 Ge at 1.89 Å

B) Pa-3, 115.2 Å³ per formula unit, relative energy 0.9 kJ/mol
   Ge: 6 O at 1.87 Å
   Se: 3 O at 1.70 Å
   O: 1 Se at 1.70 Å, 1 Ge at 1.87 Å

* * *

Polymorphs of GeTe (±1.3 kJ/mol)

A) Ibam, 68.7 Å³ per formula unit, energy above the lowest 33.5 kJ/mol; a = 10.685 Å, b = 12.864 Å, c = 3.996 Å
   Ge (0.895, 0.737, 0.500): 3 Te at 2.75–2.82 Å
   Te (0.333, 0.374, 0.500): 3 Ge at 2.75–2.82 Å
B) R3m, 53.0 Å³ per formula unit, energy above the lowest 0.0 kJ/mol; a = 4.149 Å, c = 10.674 Å
   Ge (0.333, 0.667, 0.670): 3 Te at 2.81 Å
   Te (0.667, 0.333, 0.809): 3 Ge at 2.81 Å
C) Pm-3m, 47.2 Å³ per formula unit, energy above the lowest 66.8 kJ/mol; a = 3.615 Å
   Ge (0.500, 0.500, 0.500): no near neighbours
   Te (0.000, 0.000, 0.000): no near neighbours
D) Pnma, 53.7 Å³ per formula unit, energy above the lowest 4.6 kJ/mol; a = 11.419 Å, b = 4.092 Å, c = 4.594 Å
   Ge (0.620, 0.750, 0.410): 3 Te at 2.75–2.77 Å
   Te (0.857, 0.750, 0.508): 3 Ge at 2.75–2.77 Å
E) R3m, 58.7 Å³ per formula unit, energy above the lowest 35.1 kJ/mol; a = 5.047 Å, c = 7.976 Å
   Ge (0.000, 0.000, 0.170): 4 Te at 2.71–2.91 Å
   Te (0.000, 0.000, 0.830): 4 Ge at 2.71–2.91 Å

* * *

Polymorphs of H10N2SO4 (±3 kcal/mol)

a) P2_1/c, 144.9 Å³ per formula unit, relative energy 31.8 kcal/mol
   H: 0 to 1 N at 1.02–1.07 Å, 0 to 1 O at 0.96–1.00 Å
   S: 2 O at 1.47–1.48 Å, 1 N at 1.90 Å
   N: 3 to 4 H at 1.02–1.07 Å, 0 to 1 S at 1.90 Å
   O: 0 to 1 S at 1.47–1.48 Å, 0 to 2 H at 0.96–1.00 Å
b) P2_1/c, 154.0 Å³ per formula unit, relative energy 0.0 kcal/mol
   H: 0 to 1 O at 0.97 Å, 0 to 1 N at 1.03 Å
   S: 3 O at 1.53 Å
   N: 4 H at 1.03 Å
   O: 0 to 1 S at 1.53 Å, 0 to 2 H at 0.97 Å

* * *

Polymorphs of H11PN2SO8 (±7 meV/atom)

A) P1, 234.7 Å³ per formula unit, energy above the lowest 394 meV/atom; a = 6.627 Å, b = 8.044 Å, c = 9.185 Å, α = 91.6 °, β = 96.3 °, γ = 104.9 °
   P: 3 O at 1.49–1.57 Å, 1 N at 1.65 Å
   H: 0 to 1 N at 1.02 Å, 0 to 1 O at 0.96–1.04 Å
   S: 2 O at 1.47–1.60 Å, 1 N at 1.74 Å
   N: 0 to 1 O at 1.33 Å, 0 to 1 S at 1.74 Å, 0 to 2 H at 1.02 Å, 0 to 1 P at 1.65 Å
   O: 0 to 2 H at 0.96–1.04 Å, 0 to 1 P at 1.49–1.57 Å, 0 to 1 S at 1.47–1.60 Å, 0 to 1 N at 1.33 Å
B) Pc, 204.5 Å³ per formula unit, energy above the lowest 0 meV/atom; a = 7.342 Å, b = 7.454 Å, c = 9.395 Å, β = 127.3 °
   P: 4 O at 1.49–1.56 Å
   H: 0 to 1 O at 1.01 Å, 0 to 1 N at 1.02 Å
   S: 4 O at 1.47 Å
   N: 4 H at 1.02 Å
   O: 0 to 1 H at 1.01 Å, 0 to 1 P at 1.49–1.56 Å, 0 to 1 S at 1.47 Å